Crystal structure (calculated, ±0.05 eV/atom)

### ZrV2
Space group P6_3/mmc (No. 194), 12 atoms in the conventional cell
Cell: a = 5.323 Å, c = 8.172 Å
Zr ×4 at 0.3333 0.6667 0.4375; neighbours 12 V at 2.96–3.12 Å, 4 Zr at 3.06–3.24 Å
V ×2 at 0.0000 0.0000 0.5000; neighbours 6 V at 2.58 Å, 6 Zr at 3.12 Å
V ×6 at 0.8294 0.1706 0.2500; neighbours 6 V at 2.58–2.72 Å, 6 Zr at 2.96–3.07 Å
Volume 50.1 Å³ per formula unit, formation energy 0.026 eV/atom
Same arrangement of atoms: HfMn2, Cu2Cd, ScZn2, HfFe2